# Crystal structures of PrOs2 (computed, from a machine-learned potential, ±0.5 kcal/mol)

a) P6_3/mmc, 55.4 Å³ per formula unit, energy above the lowest 0.0 kcal/mol
   Pr: 12 Os at 3.14–3.21 Å, 4 Pr at 3.30–3.32 Å
   Os: 6 Os at 2.62–2.74 Å, 6 Pr at 3.14–3.21 Å
   Os: 6 Os at 2.74 Å, 6 Pr at 3.14 Å
b) Fd-3m, 55.6 Å³ per formula unit, energy above the lowest 1.4 kcal/mol
   Pr: 12 Os at 3.16 Å, 4 Pr at 3.31 Å
   Os: 6 Os at 2.70 Å, 6 Pr at 3.16 Å

# Relaxed crystal structure (±0.03 eV/atom)

### OsPtN4Cl6
Space group Cmce (No. 64), 48 atoms in the conventional cell
Cell: a = 10.690 Å, b = 10.437 Å, c = 8.843 Å
Os ×4; neighbours 6 Cl at 2.30–2.36 Å
Pt ×4; neighbours 4 N at 1.93 Å, 2 Cl at 2.68 Å
N ×16; neighbours 1 Cl at 1.75 Å, 1 Pt at 1.93 Å
Cl ×16; neighbours 1 Os at 2.30 Å
Cl ×8; neighbours 2 N at 1.75 Å, 1 Os at 2.36 Å, 1 Pt at 2.68 Å
Volume 246.7 Å³ per formula unit, formation energy 1.122 eV/atom